Relaxed crystal structures (computed, ±5 kJ/mol per atom)

Li2H2SeO5
Space group P2_1 (No. 4), 20 atoms in the conventional cell
Cell: a = 5.789 Å, b = 5.040 Å, c = 8.276 Å, β = 103.23 °
Li ×2; neighbours 4 O at 1.93–1.99 Å
Li ×2; neighbours 4 O at 1.93–1.97 Å
H ×2; neighbours 1 O at 0.97 Å
H ×2; neighbours 1 O at 0.98 Å
Se ×2; neighbours 4 O at 1.63 Å
O ×2; neighbours 1 Se at 1.63 Å, 1 Li at 1.93 Å
O ×2; neighbours 2 H at 0.97 Å, 1 Li at 1.93 Å
O ×2; neighbours 1 Se at 1.63 Å, 2 Li at 1.94–1.99 Å
O ×2; neighbours 1 Se at 1.64 Å, 2 Li at 1.93–1.96 Å
O ×2; neighbours 1 Se at 1.64 Å, 2 Li at 1.94–1.97 Å
Volume 117.5 Å³ per formula unit, formation energy -1447 kJ/mol

---

K3Cr2P3S12
Space group P2_1/c (No. 14), 80 atoms in the conventional cell
Cell: a = 9.709 Å, b = 11.954 Å, c = 19.273 Å, β = 113.91 °
K ×4; neighbours 9 S at 3.15–3.79 Å
K ×4; neighbours 7 S at 3.09–4.01 Å
K ×4; neighbours 6 S at 3.15–3.38 Å
Cr ×4; neighbours 6 S at 2.39–2.46 Å
Cr ×4; neighbours 6 S at 2.37–2.48 Å
P ×4; neighbours 4 S at 1.97–2.10 Å
P ×4; neighbours 4 S at 1.97–2.11 Å
P ×4; neighbours 4 S at 2.03–2.05 Å
S ×4; neighbours 1 P at 2.04 Å, 1 Cr at 2.41 Å, 2 K at 3.21–3.25 Å
S ×4; neighbours 1 P at 2.04 Å, 1 Cr at 2.40 Å, 2 K at 3.18–3.38 Å
S ×4; neighbours 1 P at 2.03 Å, 1 Cr at 2.40 Å, 1 K at 3.74 Å
S ×4; neighbours 1 P at 2.05 Å, 1 Cr at 2.41 Å, 2 K at 3.27–3.35 Å
S ×4; neighbours 1 P at 2.04 Å, 1 Cr at 2.40 Å, 1 K at 3.14 Å
S ×4; neighbours 1 P at 2.10 Å, 2 Cr at 2.43 Å, 1 K at 3.79 Å
S ×4; neighbours 1 P at 1.97 Å, 3 K at 3.09–3.48 Å
S ×4; neighbours 1 P at 2.05 Å, 1 Cr at 2.44 Å, 2 K at 3.50–4.01 Å
S ×4; neighbours 1 P at 2.04 Å, 1 Cr at 2.39 Å, 2 K at 3.18–3.40 Å
S ×4; neighbours 1 P at 2.11 Å, 2 Cr at 2.46 Å, 2 K at 3.40–3.68 Å
S ×4; neighbours 1 P at 2.03 Å, 1 Cr at 2.37 Å, 1 K at 3.19 Å
S ×4; neighbours 1 P at 1.97 Å, 3 K at 3.15–3.24 Å
Volume 511.2 Å³ per formula unit, formation energy -1661 kJ/mol

---

IrUO3
Space group Cm (No. 8), 10 atoms in the conventional cell
Cell: a = 5.874 Å, b = 5.363 Å, c = 3.984 Å, β = 102.22 °
U ×2; neighbours 10 O at 2.49–3.23 Å
Ir ×2; neighbours 6 O at 2.01–2.06 Å
O ×2; neighbours 2 Ir at 2.04–2.06 Å, 4 U at 2.65–3.23 Å
O ×4; neighbours 2 Ir at 2.01–2.04 Å, 3 U at 2.49–2.78 Å
Volume 61.3 Å³ per formula unit, formation energy -810 kJ/mol

---

Mn2OF3
Space group P1 (No. 1), 30 atoms in the conventional cell
Cell: a = 4.775 Å, b = 5.730 Å, c = 13.309 Å, α = 77.67 °, β = 89.42 °, γ = 89.79 °
Mn ×1; neighbours 1 O at 1.81 Å, 5 F at 1.94–2.14 Å
Mn ×1; neighbours 2 O at 1.88–1.93 Å, 4 F at 1.98–2.10 Å
Mn ×1; neighbours 2 O at 1.90–1.91 Å, 4 F at 1.99–2.04 Å
Mn ×1; neighbours 2 O at 1.88–1.94 Å, 4 F at 2.01–2.06 Å
Mn ×1; neighbours 2 O at 1.79–1.88 Å, 4 F at 2.01–2.25 Å
Mn ×1; neighbours 4 F at 2.07–2.10 Å, 2 O at 2.15–2.33 Å
Mn ×1; neighbours 6 F at 2.02–2.11 Å
Mn ×1; neighbours 1 O at 2.02 Å, 5 F at 2.04–2.25 Å
Mn ×1; neighbours 4 F at 2.06–2.15 Å, 2 O at 2.20–2.25 Å
Mn ×1; neighbours 1 O at 1.99 Å, 5 F at 2.07–2.16 Å
O ×1; neighbours 3 Mn at 1.79–2.02 Å
O ×1; neighbours 3 Mn at 1.88–2.15 Å
O ×1; neighbours 3 Mn at 1.88–2.25 Å
O ×1; neighbours 3 Mn at 1.81–2.33 Å
O ×1; neighbours 3 Mn at 1.88–2.20 Å
F ×1; neighbours 3 Mn at 2.05–2.08 Å
F ×1; neighbours 3 Mn at 2.04–2.07 Å
F ×1; neighbours 3 Mn at 1.96–2.13 Å
F ×1; neighbours 3 Mn at 1.98–2.15 Å
F ×1; neighbours 3 Mn at 2.02–2.12 Å
F ×1; neighbours 3 Mn at 2.02–2.08 Å
F ×1; neighbours 3 Mn at 1.98–2.25 Å
F ×1; neighbours 3 Mn at 2.01–2.10 Å
F ×1; neighbours 3 Mn at 2.07–2.14 Å
F ×1; neighbours 3 Mn at 1.99–2.21 Å
F ×1; neighbours 3 Mn at 2.04–2.06 Å
F ×1; neighbours 3 Mn at 1.99–2.11 Å
F ×1; neighbours 3 Mn at 2.06–2.15 Å
F ×1; neighbours 3 Mn at 1.94–2.16 Å
F ×1; neighbours 3 Mn at 2.01–2.25 Å
Volume 71.1 Å³ per formula unit, formation energy -1505 kJ/mol

---

RuPSe
Space group P2_1/c (No. 14), 12 atoms in the conventional cell
Cell: a = 5.886 Å, b = 5.911 Å, c = 5.971 Å, β = 112.03 °
P ×4; neighbours 1 Se at 2.37 Å, 3 Ru at 2.38–2.39 Å
Ru ×4; neighbours 3 P at 2.38–2.39 Å, 3 Se at 2.41 Å
Se ×4; neighbours 1 P at 2.37 Å, 3 Ru at 2.41 Å
Volume 48.1 Å³ per formula unit, formation energy -155 kJ/mol

---

PrNb5O14
Space group P2_1/m (No. 11), 80 atoms in the conventional cell
Cell: a = 6.217 Å, b = 19.943 Å, c = 7.749 Å, β = 90.29 °
Pr ×4; neighbours 12 O at 2.40–3.31 Å
Nb ×2; neighbours 7 O at 1.78–2.15 Å
Nb ×2; neighbours 7 O at 1.77–2.16 Å
Nb ×4; neighbours 6 O at 1.87–2.08 Å
Nb ×4; neighbours 6 O at 1.82–2.14 Å
Nb ×4; neighbours 7 O at 1.88–2.38 Å
Nb ×4; neighbours 7 O at 1.90–2.37 Å
O ×4; neighbours 2 Nb at 1.90–2.05 Å, 1 Pr at 2.64 Å
O ×4; neighbours 2 Nb at 1.92–2.14 Å, 2 Pr at 2.49–3.28 Å
O ×4; neighbours 2 Nb at 1.92–2.13 Å, 2 Pr at 2.46–3.31 Å
O ×4; neighbours 2 Nb at 1.88–2.04 Å, 1 Pr at 2.77 Å
O ×4; neighbours 2 Nb at 1.82–2.06 Å, 1 Pr at 3.31 Å
O ×4; neighbours 3 Nb at 1.91–2.37 Å
O ×2; neighbours 2 Nb at 1.78–2.12 Å
O ×4; neighbours 3 Nb at 1.89–2.38 Å
O ×4; neighbours 2 Nb at 1.95–2.11 Å, 2 Pr at 2.40–2.44 Å
O ×4; neighbours 2 Nb at 1.97–2.10 Å, 2 Pr at 2.40–2.42 Å
O ×2; neighbours 3 Nb at 1.99–2.15 Å
O ×2; neighbours 3 Nb at 1.99–2.16 Å
O ×4; neighbours 3 Nb at 1.98–2.08 Å
O ×4; neighbours 3 Nb at 1.98–2.09 Å
O ×2; neighbours 2 Nb at 1.77–2.09 Å
O ×4; neighbours 2 Nb at 1.87–2.14 Å, 1 Pr at 2.47 Å
Volume 240.2 Å³ per formula unit, formation energy -5803 kJ/mol

Crystal structures of H2SeO3 (±7 meV/atom)

1) P2_12_12_1, 67.2 Å³ per formula unit, energy above the lowest 0 meV/atom; a = 5.055 Å, b = 5.915 Å, c = 8.995 Å
   H: 1 O at 0.99 Å
   Se: 3 O at 1.65–1.75 Å
   O: 1 Se at 1.65–1.75 Å, 0 to 1 H at 0.99 Å

2) P1, 65.7 Å³ per formula unit, energy above the lowest 1 meV/atom; a = 4.646 Å, b = 5.096 Å, c = 5.745 Å, α = 102.4 °, β = 91.6 °, γ = 98.0 °
   H: 1 O at 0.99 Å
   Se: 3 O at 1.63–1.76 Å
   O: 1 Se at 1.63–1.76 Å, 0 to 1 H at 0.99 Å

Mixtures of solids and their lowest-energy products at 0 K

3 H2Se + 2 Dy ⟶ 3 H2 + Dy2Se3   -251 ± 13 kcal/mol
MnBr2 + PBr3: no products of lower energy found
Pr2O3 + Cr: no products of lower energy found
RuO2 + Au2O3: no products of lower energy found

Crystal structures of KSe3 (±0.6 kcal/mol)

a) P1, 127.7 Å³ per formula unit, relative energy 6.3 kcal/mol
   K: 10 Se at 3.29–4.02 Å
   K: 10 Se at 3.29–4.01 Å
   Se: 1 Se at 2.33 Å, 4 K at 3.34–3.47 Å
   Se: 1 Se at 2.33 Å, 4 K at 3.33–3.48 Å
   Se: 2 Se at 2.33–2.40 Å, 3 K at 3.29–3.75 Å
   Se: 2 Se at 2.33–2.40 Å, 3 K at 3.29–3.76 Å
   Se: 2 Se at 2.30–2.40 Å, 3 K at 3.45–4.02 Å
   Se: 2 Se at 2.30–2.40 Å, 3 K at 3.45–4.01 Å

b) P1, 128.0 Å³ per formula unit, relative energy 0.0 kcal/mol
   K: 9 Se at 3.26–3.93 Å
   K: 9 Se at 3.27–4.15 Å
   Se: 1 Se at 2.35 Å, 4 K at 3.26–3.32 Å
   Se: 1 Se at 2.34 Å, 4 K at 3.26–3.37 Å
   Se: 2 Se at 2.34 Å, 3 K at 3.49–4.11 Å
   Se: 2 Se at 2.34 Å, 3 K at 3.38–3.93 Å
   Se: 2 Se at 2.34–2.39 Å, 2 K at 3.36–3.39 Å
   Se: 2 Se at 2.34–2.39 Å, 2 K at 3.51–4.15 Å

c) P1, 124.9 Å³ per formula unit, relative energy 0.1 kcal/mol
   K: 9 Se at 3.26–4.08 Å
   K: 9 Se at 3.26–4.18 Å
   Se: 2 Se at 2.34–2.39 Å, 2 K at 3.43–3.52 Å
   Se: 2 Se at 2.35–2.39 Å, 2 K at 3.32–3.34 Å
   Se: 1 Se at 2.35 Å, 4 K at 3.26–3.32 Å
   Se: 1 Se at 2.34 Å, 4 K at 3.28–3.38 Å
   Se: 2 Se at 2.34 Å, 3 K at 3.61–4.18 Å
   Se: 2 Se at 2.35 Å, 3 K at 3.38–3.96 Å

Relaxed crystal structures (±3 kJ/mol per atom)

KSe
Space group Pmmm (No. 47), 2 atoms in the conventional cell
Cell: a = 2.909 Å, b = 4.210 Å, c = 4.319 Å
K ×1; neighbours 8 Se at 3.35 Å
Se ×1; neighbours 8 K at 3.35 Å
Volume 52.9 Å³ per formula unit, formation energy -177 kJ/mol

---

K2Se3
Space group Cmc2_1 (No. 36), 20 atoms in the conventional cell
Cell: a = 7.640 Å, b = 10.309 Å, c = 7.576 Å
K ×4; neighbours 8 Se at 3.22–3.52 Å
K ×4; neighbours 10 Se at 3.33–4.22 Å
Se ×4; neighbours 2 Se at 2.38 Å, 6 K at 3.22–4.22 Å
Se ×8; neighbours 1 Se at 2.38 Å, 6 K at 3.31–3.43 Å
Volume 149.2 Å³ per formula unit, formation energy -455 kJ/mol

---

KSmSe2
Space group R-3m (No. 166), 12 atoms in the conventional cell
Cell: a = 4.251 Å, c = 22.588 Å
K ×3; neighbours 6 Se at 3.28 Å
Sm ×3; neighbours 6 Se at 2.92 Å
Se ×6; neighbours 3 Sm at 2.92 Å, 3 K at 3.28 Å
Volume 117.8 Å³ per formula unit, formation energy -775 kJ/mol
Same arrangement of atoms: NdYO2, CaReN2, RbYS2, TlSbTe2

---

K2SnSe3
Space group P-1 (No. 2), 12 atoms in the conventional cell
Cell: a = 6.804 Å, b = 7.516 Å, c = 8.566 Å, α = 76.02 °, β = 75.60 °, γ = 67.93 °
K ×2; neighbours 7 Se at 3.29–4.22 Å
K ×2; neighbours 7 Se at 3.36–3.94 Å
Sn ×2; neighbours 4 Se at 2.46–2.60 Å
Se ×2; neighbours 1 Sn at 2.46 Å, 5 K at 3.29–3.49 Å
Se ×2; neighbours 2 Sn at 2.57–2.60 Å, 4 K at 3.34–4.22 Å
Se ×2; neighbours 1 Sn at 2.47 Å, 5 K at 3.36–3.48 Å
Volume 193.9 Å³ per formula unit, formation energy -601 kJ/mol

Mixtures of solids and their lowest-energy products at 0 K

K2Se + Gd → 2 K + GdSe   -0.27 ± 0.15 eV
NiF2 + Ag: no products of lower energy found
NdI3 + ScI3: no products of lower energy found
4 NbBr5 + 4 GeBr2 → 4 GeBr4 + Nb3Br8 + NbBr4   -2.13 ± 0.3 eV

KESe2O8 in P2_1/c (No. 14): E = La, Pr, Nd and Sm (±0.03 eV/atom)

| compound | a (Å) | b (Å) | c (Å) | β (°) | E–O distance (Å) | formation energy (eV/atom) |
| --- | --- | --- | --- | --- | --- | --- |
| KLaSe2O8 | 8.671 | 7.401 | 11.147 | 91.7 | 2.49 | -1.841 |
| KPrSe2O8 | 8.641 | 7.323 | 11.031 | 91.4 | 2.44 | -1.819 |
| KNdSe2O8 | 8.636 | 7.297 | 10.991 | 91.3 | 2.42 | -1.820 |
| KSmSe2O8 | 8.627 | 7.254 | 10.924 | 91.1 | 2.39 | -1.815 |

Relaxed crystal structures (±0.03 eV per atom)

K3FeSe3
Space group P2_1/c (No. 14), 28 atoms in the conventional cell
Cell: a = 7.993 Å, b = 12.802 Å, c = 10.295 Å, β = 127.15 °
K ×4 at 0.8619 0.1860 0.5720
K ×4 at 0.3398 0.0910 0.6034
K ×4 at 0.6234 0.6230 0.4782
Fe ×4 at 0.0588 0.4391 0.6549
Se ×4 at 0.1615 0.6110 0.6309
Se ×4 at 0.8690 0.4471 0.7633
Se ×4 at 0.6560 0.8190 0.6939
Volume 209.9 Å³ per formula unit, formation energy -7.59 eV per formula unit

---

Li3V5O10
Space group C2/c (No. 15), 72 atoms in the conventional cell
Cell: a = 5.027 Å, b = 14.363 Å, c = 9.820 Å, β = 99.75 °
Li ×4 at 0.0000 0.3534 0.7500
Li ×4 at 0.0000 0.4466 0.2500
Li ×4 at 0.5000 0.3476 0.2500
V ×8 at 0.2532 0.3485 0.5070
V ×8 at 0.2550 0.4539 0.0024
V ×4 at 0.2500 0.2500 0.0000
O ×8 at 0.8791 0.3524 0.3926
O ×8 at 0.6102 0.0485 0.1130
O ×8 at 0.3680 0.3480 0.8954
O ×8 at 0.3726 0.4464 0.3898
O ×8 at 0.8904 0.2504 0.8884
Volume 174.7 Å³ per formula unit, formation energy -44.49 eV per formula unit

Relaxed crystal structure (±3 kJ/mol per atom)

### K2SeS2O6
Space group P2_1/c (No. 14), 44 atoms in the conventional cell
Cell: a = 9.396 Å, b = 5.914 Å, c = 15.021 Å, β = 109.83 °
K ×4 at 0.5511 0.7210 0.6837; neighbours 9 O at 2.64–3.37 Å, 1 Se at 3.77 Å
K ×4 at 0.7766 0.7303 0.4665; neighbours 6 O at 2.64–2.80 Å, 1 Se at 4.04 Å
Se ×4 at 0.1251 0.6708 0.3023; neighbours 2 S at 2.25 Å, 2 K at 3.77–4.04 Å
S ×4 at 0.6566 0.2903 0.0889; neighbours 3 O at 1.45 Å, 1 Se at 2.26 Å
S ×4 at 0.1902 0.7417 0.1740; neighbours 3 O at 1.44 Å, 1 Se at 2.25 Å
O ×4 at 0.0470 0.7574 0.5973; neighbours 1 S at 1.44 Å, 1 K at 2.64 Å
O ×4 at 0.2688 0.9581 0.1892; neighbours 1 S at 1.46 Å, 3 K at 2.75–2.88 Å
O ×4 at 0.7113 0.4449 0.8308; neighbours 1 S at 1.46 Å, 3 K at 2.72–2.75 Å
O ×4 at 0.5370 0.2725 0.6252; neighbours 1 S at 1.45 Å, 4 K at 2.78–3.37 Å
O ×4 at 0.6575 0.3351 0.5062; neighbours 1 S at 1.45 Å, 2 K at 2.74–2.88 Å
O ×4 at 0.6699 0.5329 0.0799; neighbours 1 S at 1.45 Å, 2 K at 2.64 Å
Volume 196.3 Å³ per formula unit, formation energy −1749 kJ/mol

Reactions of solids, 0 K

K2Se + 2 CsI → 2 KI + Cs2Se   0.37 ± 0.2 eV
3 K2Se + 2 AlI3 → 6 KI + Al2Se3   -7.91 ± 0.5 eV
3 CdSe + 2 YN → Cd3N2 + Y2Se3   3.61 ± 0.3 eV
3 ZnI2 + Al2Te3 → 3 ZnTe + 2 AlI3   -0.34 ± 0.4 eV
Na2Se + ZnF2 → 2 NaF + ZnSe   -1.98 ± 0.18 eV
2 CaF2 + HfSe2 → 2 CaSe + HfF4   0.78 ± 0.3 eV
BeCl2 + BaTe → BeTe + BaCl2   -0.69 ± 0.15 eV
La2Te3 + 2 GdCl3 → 2 LaCl3 + Gd2Te3   -0.29 ± 0.4 eV
2 AgF + ZnI2 → 2 AgI + ZnF2   -2.82 ± 0.05 eV
Ag3N + YBr3 → 3 AgBr + YN   -1.43 ± 0.3 eV